## Crystal structures (computed, from a machine-learned potential, ±0.05 eV/atom)

RbAsF6
Space group R-3 (No. 148), 24 atoms in the conventional cell
Cell: a = 7.385 Å, c = 7.406 Å
Rb ×3 at 0.0000 0.0000 0.5000; neighbours 12 F at 2.93–3.04 Å
As ×3 at 0.0000 0.0000 0.0000; neighbours 6 F at 1.72 Å
F ×18 at 0.1847 0.4534 0.5309; neighbours 1 As at 1.72 Å, 2 Rb at 2.93–3.04 Å
Volume 116.6 Å³ per formula unit, formation energy -2.652 eV/atom
Same arrangement of atoms: KOsF6, CsBrF6, CsBiF6

Sm15Ni52Ga44
Space group P1 (No. 1), 111 atoms in the conventional cell
Cell: a = 8.679 Å, b = 8.690 Å, c = 25.972 Å, α = 90.77 °, β = 90.60 °, γ = 119.84 °
Sm: neighbours 0 to 20 Ga at 3.01–3.92 Å, 1 to 20 Ni at 2.72–4.01 Å, 0 to 2 Sm at 3.63–4.76 Å
Ga: neighbours 0 to 8 Ni at 2.36–2.72 Å, 2 to 8 Ga at 2.50–3.04 Å, 2 to 4 Sm at 3.01–3.92 Å
Ni: neighbours 0 to 10 Ni at 2.39–2.93 Å, 0 to 7 Ga at 2.36–2.72 Å, 1 to 4 Sm at 2.72–4.01 Å
Volume 1698.7 Å³ per formula unit, formation energy -0.330 eV/atom

LuRh2Tl
Space group Fm-3m (No. 225), 16 atoms in the conventional cell
Cell: a = 6.522 Å
Lu ×4 at 0.0000 0.5000 0.0000; neighbours 8 Rh at 2.82 Å, 6 Tl at 3.26 Å, 12 Lu at 4.61 Å
Tl ×4 at 0.5000 0.5000 0.0000; neighbours 8 Rh at 2.82 Å, 6 Lu at 3.26 Å
Rh ×8 at 0.7500 0.7500 0.2500; neighbours 4 Lu at 2.82 Å, 4 Tl at 2.82 Å, 6 Rh at 3.26 Å
Volume 69.4 Å³ per formula unit, formation energy -0.674 eV/atom

K2YAuF6
Space group Fm-3m (No. 225), 40 atoms in the conventional cell
Cell: a = 9.120 Å
K ×8 at 0.7500 0.2500 0.7500; neighbours 12 F at 3.23 Å
Y ×4 at 0.0000 0.5000 0.0000; neighbours 6 F at 2.14 Å
Au ×4 at 0.5000 0.0000 0.5000
F ×24 at 0.7344 0.0000 0.0000; neighbours 1 Y at 2.14 Å, 4 K at 3.23 Å
Volume 189.6 Å³ per formula unit, formation energy -2.878 eV/atom
Same arrangement of atoms: Rb2InGaCl6

LiCu5P2O8
Space group P1 (No. 1), 32 atoms in the conventional cell
Cell: a = 5.452 Å, b = 6.229 Å, c = 10.267 Å, α = 89.03 °, β = 88.47 °, γ = 89.32 °
Li ×1 at 0.8567 0.9966 0.2576; neighbours 4 O at 1.97–2.08 Å
Li ×1 at 0.6815 0.7419 0.5004; neighbours 4 O at 1.92–2.02 Å
Cu ×1 at 0.7386 0.0114 0.7743; neighbours 3 O at 1.93–2.28 Å
Cu ×1 at 0.6514 0.7324 0.0108; neighbours 4 O at 2.05–2.21 Å
Cu ×1 at 0.3210 0.7811 0.7428; neighbours 4 O at 2.07–2.20 Å
Cu ×1 at 0.3731 0.7300 0.2408; neighbours 4 O at 2.01–2.17 Å
Cu ×1 at 0.2266 0.5036 0.0095; neighbours 4 O at 1.94–2.33 Å
Cu ×1 at 0.2305 0.4950 0.5138; neighbours 4 O at 1.94–2.40 Å
Cu ×1 at 0.3717 0.2683 0.2473; neighbours 4 O at 2.01–2.19 Å
Cu ×1 at 0.3319 0.2391 0.7413; neighbours 4 O at 2.11–2.19 Å
Cu ×1 at 0.6615 0.2385 0.5184; neighbours 4 O at 2.06–2.21 Å
Cu ×1 at 0.6421 0.2884 0.0189; neighbours 4 O at 2.02–2.25 Å
P ×1 at 0.1406 0.0039 0.9994; neighbours 4 O at 1.53–1.55 Å
P ×1 at 0.1652 0.9868 0.4857; neighbours 4 O at 1.53–1.56 Å
P ×1 at 0.8249 0.5072 0.7485; neighbours 4 O at 1.53–1.56 Å
P ×1 at 0.8469 0.4968 0.2585; neighbours 4 O at 1.53–1.55 Å
O ×1 at 0.1817 0.9944 0.3364; neighbours 1 P at 1.53 Å, 1 Li at 1.97 Å, 2 Cu at 2.17 Å
O ×1 at 0.8988 0.9732 0.5341; neighbours 1 P at 1.53 Å, 1 Li at 1.92 Å, 1 Cu at 2.09 Å
O ×1 at 0.1273 0.0065 0.8505; neighbours 1 P at 1.53 Å, 3 Cu at 2.07–2.28 Å
O ×1 at 0.8846 0.0033 0.0641; neighbours 1 P at 1.53 Å, 1 Li at 1.99 Å, 2 Cu at 2.21–2.25 Å
O ×1 at 0.3197 0.7937 0.5378; neighbours 1 P at 1.56 Å, 2 Cu at 1.95–2.11 Å, 1 Li at 2.02 Å
O ×1 at 0.2868 0.8036 0.0452; neighbours 1 P at 1.55 Å, 3 Cu at 1.94–2.12 Å
O ×1 at 0.6839 0.7082 0.7998; neighbours 1 P at 1.55 Å, 3 Cu at 1.93–2.18 Å
O ×1 at 0.7127 0.6986 0.3114; neighbours 1 P at 1.55 Å, 2 Li at 1.97–2.08 Å, 1 Cu at 2.01 Å
O ×1 at 0.8526 0.5041 0.1077; neighbours 1 P at 1.55 Å, 3 Cu at 2.02–2.25 Å
O ×1 at 0.1104 0.4960 0.3064; neighbours 1 P at 1.53 Å, 3 Cu at 2.08–2.24 Å
O ×1 at 0.8166 0.5037 0.5998; neighbours 1 P at 1.53 Å, 1 Li at 1.94 Å, 2 Cu at 2.06–2.40 Å
O ×1 at 0.0878 0.5052 0.7967; neighbours 1 P at 1.53 Å, 3 Cu at 2.19–2.33 Å
O ×1 at 0.7187 0.2883 0.3060; neighbours 1 P at 1.55 Å, 2 Cu at 2.01–2.21 Å, 1 Li at 2.02 Å
O ×1 at 0.6829 0.3117 0.8078; neighbours 1 P at 1.56 Å, 3 Cu at 1.93–2.18 Å
O ×1 at 0.2865 0.1889 0.5410; neighbours 1 P at 1.55 Å, 3 Cu at 1.94–2.11 Å
O ×1 at 0.2850 0.1992 0.0448; neighbours 1 P at 1.54 Å, 3 Cu at 1.95–2.19 Å
Volume 174.3 Å³ per formula unit, formation energy -1.618 eV/atom

CuFe2Rh3S8
Space group R3m (No. 160), 42 atoms in the conventional cell
Cell: a = 6.949 Å, c = 16.737 Å
Fe ×3 at 0.3333 0.6667 0.0393; neighbours 6 S at 2.29–2.34 Å
Fe ×3 at 0.3333 0.6667 0.4184; neighbours 4 S at 2.28 Å
Cu ×3 at 0.3333 0.6667 0.6657; neighbours 4 S at 2.29 Å
Rh ×9 at 0.1651 0.3301 0.2089; neighbours 6 S at 2.33–2.37 Å
S ×3 at 0.3333 0.6667 0.8024; neighbours 1 Cu at 2.29 Å, 3 Rh at 2.33 Å
S ×9 at 0.1817 0.3634 0.9563; neighbours 1 Fe at 2.29 Å, 1 Cu at 2.30 Å, 2 Rh at 2.34 Å
S ×3 at 0.3333 0.6667 0.2821; neighbours 1 Fe at 2.28 Å, 3 Rh at 2.37 Å
S ×9 at 0.4850 0.9699 0.1267; neighbours 2 Fe at 2.30–2.34 Å, 2 Rh at 2.37 Å
Volume 233.3 Å³ per formula unit, formation energy -0.518 eV/atom
Same arrangement of atoms: CuAl2Cr3S8, LiCr3Fe2O8, Li2NiCr3O8, MgCr3Fe2O8

Na2NiInF7
Space group Pnma (No. 62), 44 atoms in the conventional cell
Cell: a = 10.192 Å, b = 7.271 Å, c = 7.433 Å
Na ×4 at 0.5000 0.5000 0.0000; neighbours 8 F at 2.32–2.68 Å
Na ×4 at 0.2690 0.7500 0.7483; neighbours 7 F at 2.20–2.48 Å
In ×4 at 0.2699 0.7500 0.2749; neighbours 7 F at 2.04–2.39 Å
Ni ×4 at 0.0000 0.0000 0.0000; neighbours 6 F at 1.97–1.99 Å
F ×8 at 0.1314 0.9930 0.8022; neighbours 1 Ni at 1.99 Å, 1 In at 2.13 Å, 2 Na at 2.29–2.62 Å
F ×8 at 0.1297 0.9456 0.1914; neighbours 1 Ni at 1.98 Å, 1 In at 2.11 Å, 2 Na at 2.48–2.68 Å
F ×4 at 0.4269 0.7500 0.5133; neighbours 2 Ni at 1.97 Å, 1 Na at 2.37 Å, 1 In at 2.39 Å
F ×4 at 0.1533 0.7500 0.4977; neighbours 1 In at 2.04 Å, 3 Na at 2.20–2.40 Å
F ×4 at 0.3603 0.7500 0.0258; neighbours 1 In at 2.07 Å, 3 Na at 2.26–2.32 Å
Volume 137.7 Å³ per formula unit, formation energy -2.753 eV/atom

Na2SnS3O7
Space group P-1 (No. 2), 26 atoms in the conventional cell
Cell: a = 7.322 Å, b = 7.554 Å, c = 8.083 Å, α = 76.09 °, β = 74.94 °, γ = 73.19 °
Na ×2 at 0.6837 0.8196 0.4525; neighbours 7 O at 2.28–2.94 Å
Na ×2 at 0.5062 0.5418 0.2728; neighbours 5 O at 2.24–2.84 Å, 1 S at 3.22 Å
Sn ×2 at 0.8293 0.0216 0.8173; neighbours 4 O at 2.17–2.77 Å
S ×2 at 0.4879 0.8686 0.8710; neighbours 3 O at 1.48–1.58 Å
S ×2 at 0.1040 0.6647 0.5512; neighbours 3 O at 1.49–1.65 Å
S ×2 at 0.0988 0.5488 0.0158; neighbours 1 S at 1.90 Å, 1 Na at 3.22 Å
O ×2 at 0.3205 0.0278 0.8275; neighbours 1 S at 1.50 Å, 1 Na at 2.28 Å, 1 Sn at 2.77 Å
O ×2 at 0.1850 0.8439 0.5588; neighbours 1 O at 1.47 Å, 1 S at 1.65 Å, 1 Na at 2.94 Å
O ×2 at 0.3964 0.7683 0.0557; neighbours 1 S at 1.58 Å, 1 Sn at 2.17 Å, 1 Na at 2.27 Å
O ×2 at 0.3282 0.8854 0.3986; neighbours 1 O at 1.47 Å, 1 Sn at 2.20 Å, 3 Na at 2.64–2.84 Å
O ×2 at 0.7195 0.4942 0.4590; neighbours 1 S at 1.49 Å, 3 Na at 2.34–2.38 Å
O ×2 at 0.5372 0.7315 0.7525; neighbours 1 S at 1.48 Å, 2 Na at 2.24–2.40 Å
O ×2 at 0.9515 0.2759 0.6248; neighbours 1 S at 1.51 Å, 1 Sn at 2.40 Å, 1 Na at 2.51 Å
Volume 203.3 Å³ per formula unit, formation energy -1.264 eV/atom